## Crystal structures (computed, ±6 kJ/mol per atom)

### Ac2HgSi
Space group Fm-3m (No. 225), 16 atoms in the conventional cell
Cell: a = 7.793 Å
Ac ×8 at 0.7500 0.2500 0.7500; neighbours 4 Hg at 3.37 Å, 4 Si at 3.37 Å, 6 Ac at 3.90 Å
Si ×4 at 0.0000 0.0000 0.5000; neighbours 8 Ac at 3.37 Å
Hg ×4 at 0.0000 0.0000 0.0000; neighbours 8 Ac at 3.37 Å
Volume 118.3 Å³ per formula unit, formation energy -177 kJ/mol
Same arrangement of atoms: Ac2ZnSn, LiAg2Ge, LiEr2Ir, Ac2CdTl

---

### Ac2HgSn
Space group Fm-3m (No. 225), 16 atoms in the conventional cell
Cell: a = 8.024 Å
Ac ×8 at 0.7500 0.7500 0.2500; neighbours 4 Sn at 3.47 Å, 4 Hg at 3.47 Å, 6 Ac at 4.01 Å
Sn ×4 at 0.5000 0.5000 0.5000; neighbours 8 Ac at 3.47 Å
Hg ×4 at 0.0000 0.0000 0.0000; neighbours 8 Ac at 3.47 Å
Volume 129.2 Å³ per formula unit, formation energy -254 kJ/mol
Same arrangement of atoms: La2CuGa, Yb2AuSb, La2AgCd, Sc2CuGa

---

### SrAcHg2
Space group Fm-3m (No. 225), 16 atoms in the conventional cell
Cell: a = 7.900 Å
Sr ×4 at 0.5000 0.5000 0.0000; neighbours 8 Hg at 3.42 Å, 6 Ac at 3.95 Å
Ac ×4 at 0.5000 0.0000 0.0000; neighbours 8 Hg at 3.42 Å, 6 Sr at 3.95 Å
Hg ×8 at 0.2500 0.7500 0.7500; neighbours 4 Sr at 3.42 Å, 4 Ac at 3.42 Å
Volume 123.3 Å³ per formula unit, formation energy -232 kJ/mol
Same arrangement of atoms: CuV2Br, YbHg2In, NdSmHg2, LiNdHg2

---

### AcHgTe2
Space group Fm-3m (No. 225), 16 atoms in the conventional cell
Cell: a = 7.899 Å
Ac ×4 at 0.0000 0.5000 0.5000; neighbours 8 Te at 3.42 Å, 6 Hg at 3.95 Å
Hg ×4 at 0.5000 0.0000 0.0000; neighbours 6 Ac at 3.95 Å
Te ×8 at 0.7500 0.7500 0.7500; neighbours 4 Ac at 3.42 Å
Volume 123.2 Å³ per formula unit, formation energy -379 kJ/mol

---

### AcHg2Tl
Space group Fm-3m (No. 225), 16 atoms in the conventional cell
Cell: a = 7.561 Å
Ac ×4 at 0.0000 0.0000 0.0000; neighbours 8 Hg at 3.27 Å, 6 Tl at 3.78 Å, 12 Ac at 5.35 Å
Tl ×4 at 0.5000 0.5000 0.5000; neighbours 8 Hg at 3.27 Å, 6 Ac at 3.78 Å
Hg ×8 at 0.7500 0.2500 0.2500; neighbours 4 Ac at 3.27 Å, 4 Tl at 3.27 Å
Volume 108.1 Å³ per formula unit, formation energy -186 kJ/mol
Same arrangement of atoms: PaAu2Cd, PrAu2In

---

### YbAcHg2
Space group Fm-3m (No. 225), 16 atoms in the conventional cell
Cell: a = 7.739 Å
Ac ×4 at 0.5000 0.0000 0.0000; neighbours 8 Hg at 3.35 Å, 6 Yb at 3.87 Å
Yb ×4 at 0.5000 0.5000 0.0000; neighbours 8 Hg at 3.35 Å, 6 Ac at 3.87 Å
Hg ×8 at 0.7500 0.7500 0.2500; neighbours 4 Ac at 3.35 Å, 4 Yb at 3.35 Å
Volume 115.9 Å³ per formula unit, formation energy -244 kJ/mol
Same arrangement of atoms: Mg2AcPr, YbLuHg2, CaMg2Eu, NaSmHg2

---

### Ac3Ho
Space group P6_3/mmc (No. 194), 8 atoms in the conventional cell
Cell: a = 7.776 Å, c = 6.185 Å
Ac ×6 at 0.3406 0.1703 0.7500; neighbours 4 Ho at 3.79–3.89 Å, 8 Ac at 3.80–3.97 Å
Ho ×2 at 0.6667 0.3333 0.2500; neighbours 12 Ac at 3.79–3.89 Å
Volume 162.0 Å³ per formula unit, formation energy 19 kJ/mol
Same arrangement of atoms: Ni3Ga, Ac3Sm, Ir3Sn, MgAl3

---

### Ac3I
Space group P6_3/mmc (No. 194), 8 atoms in the conventional cell
Cell: a = 7.624 Å, c = 6.243 Å
Ac ×6 at 0.3357 0.1678 0.7500; neighbours 4 I at 3.81 Å
I ×2 at 0.6667 0.3333 0.2500; neighbours 12 Ac at 3.81 Å
Volume 157.1 Å³ per formula unit, formation energy -55 kJ/mol
Same arrangement of atoms: Hf3I

## Crystal structures (±0.07 eV/atom)

### SrAcIn2
Space group Fm-3m (No. 225), 16 atoms in the conventional cell
Cell: a = 8.079 Å
Sr ×4 at 0.0000 0.0000 0.0000
Ac ×4 at 0.0000 0.0000 0.5000
In ×8 at 0.7500 0.2500 0.7500
Volume 131.8 Å³ per formula unit, formation energy -0.492 eV/atom
Same arrangement of atoms: MgPmHg2, PuAu2Sn, Mg2PmPr, MgLaTl2

### Ac2TlIn
Space group Fm-3m (No. 225), 16 atoms in the conventional cell
Cell: a = 8.107 Å
Ac ×8 at 0.7500 0.2500 0.2500
Tl ×4 at 0.5000 0.5000 0.0000
In ×4 at 0.5000 0.5000 0.5000
Volume 133.2 Å³ per formula unit, formation energy -0.511 eV/atom
Same arrangement of atoms: Ac2CuGa, BeCo2B, LiCe2Al, Y2ZnAl